# Relaxed crystal structure (calculated, machine-learned potential, ±3 kJ/mol per atom)

### LiMn3B3O9
Space group P-1 (No. 2), 32 atoms in the conventional cell
Cell: a = 5.207 Å, b = 5.733 Å, c = 12.483 Å, α = 86.00 °, β = 84.58 °, γ = 65.08 °
Li ×2 at 0.2974 0.6422 0.2201; neighbours 4 O at 1.87–1.97 Å
Mn ×2 at 0.3238 0.3966 0.4498; neighbours 6 O at 1.90–2.44 Å
Mn ×2 at 0.7763 0.6966 0.0697; neighbours 5 O at 1.89–2.00 Å
Mn ×2 at 0.2418 0.9553 0.7353; neighbours 5 O at 1.98–2.27 Å
B ×2 at 0.6989 0.0820 0.6126; neighbours 3 O at 1.33–1.40 Å
B ×2 at 0.8409 0.5096 0.3031; neighbours 3 O at 1.37–1.39 Å
B ×2 at 0.2734 0.7798 0.9825; neighbours 3 O at 1.35–1.40 Å
O ×2 at 0.5488 0.9319 0.6101; neighbours 1 B at 1.39 Å, 2 Mn at 1.90–2.10 Å
O ×2 at 0.6311 0.4286 0.2953; neighbours 1 B at 1.37 Å, 1 Li at 1.94 Å, 2 Mn at 2.07–2.44 Å
O ×2 at 0.9520 0.5091 0.4003; neighbours 1 B at 1.39 Å, 2 Mn at 1.91–2.20 Å
O ×2 at 0.3996 0.7281 0.0765; neighbours 1 B at 1.35 Å, 1 Mn at 1.89 Å, 1 Li at 1.91 Å
O ×2 at 0.6581 0.2709 0.5303; neighbours 1 B at 1.40 Å, 2 Mn at 1.93–1.98 Å
O ×2 at 0.9266 0.6290 0.2160; neighbours 1 B at 1.38 Å, 1 Li at 1.97 Å, 2 Mn at 2.00–2.27 Å
O ×2 at 0.3030 0.9513 0.9056; neighbours 1 B at 1.37 Å, 2 Mn at 1.92–2.18 Å
O ×2 at 0.0964 0.6602 0.9647; neighbours 1 B at 1.40 Å, 2 Mn at 1.93–1.97 Å
O ×2 at 0.8464 0.0648 0.6961; neighbours 1 B at 1.33 Å, 1 Li at 1.87 Å, 1 Mn at 1.98 Å
Volume 168.1 Å³ per formula unit, formation energy -3625 kJ/mol

* * *

# Relaxed crystal structures (±1.2 kcal/mol per atom)

### NaBa3Ir2O9
Space group P6_3/mmc (No. 194), 30 atoms in the conventional cell
Cell: a = 5.843 Å, c = 14.488 Å
Ba ×4 at 0.6667 0.3333 0.4134
Ba ×2 at 0.0000 0.0000 0.2500
Na ×2 at 0.0000 0.0000 0.0000
Ir ×4 at 0.6667 0.3333 0.8423
O ×12 at 0.8228 0.6457 0.5884
O ×6 at 0.9715 0.4858 0.7500
Volume 214.1 Å³ per formula unit, formation energy -669 kcal/mol
Same arrangement of atoms: Ba3NiSb2O9, Ba3CoIr2O9, LiBa3Ru2O9, Ba3ZnSb2O9

### Na2MgBi2O6
Space group R3 (No. 146), 33 atoms in the conventional cell
Cell: a = 5.594 Å, c = 16.763 Å
Na ×3 at 0.0000 0.0000 0.1694
Na ×3 at 0.6667 0.3333 0.1657
Mg ×3 at 0.6667 0.3333 0.3317
Bi ×3 at 0.3333 0.6667 0.0289
Bi ×3 at 0.3333 0.6667 0.3186
O ×9 at 0.9286 0.6591 0.0640
O ×9 at 0.6764 0.6753 0.2647
Volume 151.4 Å³ per formula unit, formation energy -405 kcal/mol
Same arrangement of atoms: Na2MgSb2O6

### MnH36C12P2N6Cl2O2
Space group C2/c (No. 15), 244 atoms in the conventional cell
Cell: a = 22.503 Å, b = 7.935 Å, c = 15.269 Å, β = 125.88 °
Mn ×4 at 0.5000 0.2080 0.2500
P ×8 at 0.4016 0.9264 0.0477
H ×8 at 0.5411 0.6691 0.0875
H ×8 at 0.5258 0.8880 0.0604
H ×8 at 0.4806 0.7418 0.9520
H ×8 at 0.8829 0.0498 0.9397
H ×8 at 0.3687 0.5774 0.0423
H ×8 at 0.4526 0.4959 0.0758
H ×8 at 0.3992 0.9119 0.2513
H ×8 at 0.4385 0.7445 0.2242
H ×8 at 0.3526 0.7150 0.2000
H ×8 at 0.2490 0.8768 0.0605
H ×8 at 0.7510 0.4832 0.9612
H ×8 at 0.2934 0.0761 0.0908
H ×8 at 0.7454 0.3990 0.8092
H ×8 at 0.8231 0.2767 0.8445
H ×8 at 0.7988 0.4565 0.7630
H ×8 at 0.8353 0.7427 0.8542
H ×8 at 0.8591 0.7512 0.9872
H ×8 at 0.7685 0.6957 0.8777
C ×8 at 0.5003 0.7644 0.0355
C ×8 at 0.4085 0.5853 0.0241
C ×8 at 0.3873 0.8070 0.1967
C ×8 at 0.2824 0.9572 0.0474
C ×8 at 0.8013 0.4038 0.8312
C ×8 at 0.8266 0.6843 0.9106
N ×8 at 0.4402 0.7533 0.0468
N ×8 at 0.3499 0.8661 0.0855
N ×8 at 0.8487 0.5080 0.9261
Cl ×8 at 0.6007 0.3473 0.2725
O ×8 at 0.4590 0.0549 0.1192
Volume 552.3 Å³ per formula unit, formation energy -481 kcal/mol

### Rb2Pt3USe6
Space group Fmmm (No. 69), 96 atoms in the conventional cell
Cell: a = 10.001 Å, b = 14.832 Å, c = 17.402 Å
Rb ×8 at 0.7500 0.7500 0.7500
Rb ×8 at 0.5000 0.8178 0.0000
U ×8 at 0.0000 0.0000 0.8319
Pt ×16 at 0.3340 0.0000 0.8389
Pt ×8 at 0.1668 0.0000 0.0000
Se ×32 at 0.6914 0.6156 0.9002
Se ×16 at 0.0000 0.1141 0.6992
Volume 322.7 Å³ per formula unit, formation energy -271 kcal/mol

### NaBr
Space group Fm-3m (No. 225), 8 atoms in the conventional cell
Cell: a = 5.906 Å
Na ×4 at 0.0000 0.5000 0.5000
Br ×4 at 0.0000 0.0000 0.5000
Volume 51.5 Å³ per formula unit, formation energy -85 kcal/mol
Same arrangement of atoms: EuN, BiTe, MgS, CdSe

### Na2MnBSO7
Space group P2_1/m (No. 11), 24 atoms in the conventional cell
Cell: a = 5.184 Å, b = 6.883 Å, c = 9.033 Å, β = 94.15 °
Na ×4 at 0.2341 0.4987 0.8036
Mn ×2 at 0.7712 0.2500 0.6545
B ×2 at 0.7186 0.2500 0.9120
S ×2 at 0.7469 0.7500 0.5721
O ×2 at 0.3157 0.7500 0.9468
O ×2 at 0.9525 0.2500 0.8413
O ×2 at 0.5235 0.2500 0.7926
O ×4 at 0.8179 0.9238 0.6583
O ×2 at 0.1223 0.2500 0.5681
O ×2 at 0.4617 0.7500 0.5340
Volume 160.7 Å³ per formula unit, formation energy -574 kcal/mol